## Relaxed crystal structures (computed, from a machine-learned potential, ±0.03 eV/atom)

LiMnP3O9
Space group P2_1/c (No. 14), 56 atoms in the conventional cell
Cell: a = 6.471 Å, b = 11.223 Å, c = 10.018 Å, β = 90.53 °
Li ×4 at 0.2326 0.4077 0.1932; neighbours 4 O at 1.92–2.32 Å
Mn ×2 at 0.5000 0.5000 0.0000; neighbours 6 O at 2.09–2.21 Å
Mn ×2 at 0.0000 0.0000 0.0000; neighbours 6 O at 2.04–2.26 Å
P ×4 at 0.7738 0.7443 0.0647; neighbours 4 O at 1.47–1.59 Å
P ×4 at 0.1465 0.6441 0.2005; neighbours 4 O at 1.48–1.60 Å
P ×4 at 0.3847 0.8525 0.1976; neighbours 4 O at 1.47–1.61 Å
O ×4 at 0.1637 0.1543 0.0184; neighbours 1 P at 1.47 Å, 1 Mn at 2.04 Å
O ×4 at 0.2728 0.3674 0.0094; neighbours 1 P at 1.49 Å, 1 Li at 1.92 Å, 1 Mn at 2.09 Å
O ×4 at 0.2445 0.6136 0.0717; neighbours 1 P at 1.48 Å, 1 Mn at 2.21 Å
O ×4 at 0.2625 0.8905 0.0809; neighbours 1 P at 1.47 Å, 1 Mn at 2.24 Å
O ×4 at 0.5426 0.4418 0.2029; neighbours 1 P at 1.49 Å, 1 Li at 2.04 Å, 1 Mn at 2.15 Å
O ×4 at 0.8885 0.0406 0.2085; neighbours 1 P at 1.50 Å, 1 Li at 1.96 Å, 1 Mn at 2.26 Å
O ×4 at 0.5934 0.7820 0.1605; neighbours 2 P at 1.58–1.61 Å, 1 Li at 2.32 Å
O ×4 at 0.9350 0.7161 0.1811; neighbours 2 P at 1.59 Å
O ×4 at 0.7271 0.2462 0.2236; neighbours 2 P at 1.60 Å
Volume 181.9 Å³ per formula unit, formation energy -2.447 eV/atom

LiMnPO4
Space group Cc (No. 9), 28 atoms in the conventional cell
Cell: a = 5.164 Å, b = 9.598 Å, c = 8.432 Å, β = 90.21 °
Li ×4 at 0.9591 0.1625 0.9940; neighbours 3 O at 1.85–1.88 Å
Mn ×4 at 0.9658 0.3512 0.6911; neighbours 4 O at 1.98–2.06 Å
P ×4 at 0.9663 0.3100 0.3044; neighbours 4 O at 1.51–1.55 Å
O ×4 at 0.6750 0.2832 0.3309; neighbours 1 P at 1.54 Å, 1 Li at 1.85 Å, 1 Mn at 2.05 Å
O ×4 at 0.1049 0.3109 0.4666; neighbours 1 P at 1.54 Å, 1 Li at 1.86 Å, 1 Mn at 2.06 Å
O ×4 at 0.0752 0.1891 0.2035; neighbours 1 P at 1.55 Å, 1 Li at 1.88 Å, 1 Mn at 2.06 Å
O ×4 at 0.0116 0.4458 0.2180; neighbours 1 P at 1.51 Å, 1 Mn at 1.98 Å
Volume 104.5 Å³ per formula unit, formation energy -2.490 eV/atom

* * *

## Relaxed crystal structure (±0.7 kcal/mol per atom)

LiMn2P2O8
Space group P1 (No. 1), 39 atoms in the conventional cell
Cell: a = 7.397 Å, b = 8.284 Å, c = 8.334 Å, α = 60.73 °, β = 82.34 °, γ = 87.32 °
Li ×1 at 0.8903 0.3447 0.9895; neighbours 4 O at 1.92–2.04 Å
Li ×1 at 0.1165 0.7209 0.3132; neighbours 4 O at 1.89–2.13 Å
Li ×1 at 0.6027 0.6419 0.0121; neighbours 5 O at 1.89–2.39 Å
Mn ×1 at 0.7298 0.0005 0.9543; neighbours 5 O at 2.06–2.32 Å
Mn ×1 at 0.2389 0.1103 0.9117; neighbours 5 O at 2.07–2.52 Å
Mn ×1 at 0.7981 0.6901 0.6370; neighbours 5 O at 1.90–2.01 Å
Mn ×1 at 0.2304 0.6422 0.6864; neighbours 6 O at 2.01–2.61 Å
Mn ×1 at 0.7121 0.3068 0.3569; neighbours 5 O at 1.86–2.01 Å
Mn ×1 at 0.3065 0.3443 0.3426; neighbours 6 O at 1.85–2.46 Å
P ×1 at 0.5016 0.9591 0.6810; neighbours 4 O at 1.50–1.56 Å
P ×1 at 0.5122 0.3476 0.9675; neighbours 4 O at 1.50–1.56 Å
P ×1 at 0.9848 0.3295 0.6406; neighbours 4 O at 1.50–1.55 Å
P ×1 at 0.5179 0.6660 0.3486; neighbours 4 O at 1.51–1.61 Å
P ×1 at 0.9930 0.6320 0.0563; neighbours 4 O at 1.51–1.56 Å
P ×1 at 0.0383 0.0504 0.3210; neighbours 4 O at 1.51–1.55 Å
O ×1 at 0.9612 0.8376 0.9753; neighbours 1 P at 1.51 Å, 1 Mn at 2.10 Å
O ×1 at 0.0330 0.5711 0.9082; neighbours 1 P at 1.54 Å, 1 Li at 1.96 Å, 1 Mn at 2.05 Å
O ×1 at 0.6719 0.8337 0.7383; neighbours 1 P at 1.56 Å, 1 Mn at 1.92 Å, 1 Li at 2.05 Å
O ×1 at 0.3361 0.8438 0.7165; neighbours 1 P at 1.50 Å, 1 Mn at 2.01 Å
O ×1 at 0.3522 0.3759 0.8578; neighbours 1 P at 1.53 Å, 2 Mn at 2.19 Å
O ×1 at 0.6787 0.4763 0.8450; neighbours 1 P at 1.56 Å, 1 Mn at 1.91 Å, 2 Li at 2.04–2.39 Å
O ×1 at 0.9850 0.8766 0.5101; neighbours 1 P at 1.54 Å, 2 Mn at 1.90–2.61 Å
O ×1 at 0.9652 0.2165 0.8537; neighbours 1 P at 1.54 Å, 1 Li at 1.92 Å, 2 Mn at 2.19–2.32 Å
O ×1 at 0.9829 0.5386 0.5832; neighbours 1 P at 1.55 Å, 2 Mn at 1.97–2.47 Å, 1 Li at 2.13 Å
O ×1 at 0.4843 0.0511 0.8030; neighbours 1 P at 1.53 Å, 2 Mn at 2.07–2.26 Å
O ×1 at 0.6669 0.6968 0.4381; neighbours 1 P at 1.51 Å, 1 Mn at 2.01 Å
O ×1 at 0.3293 0.6947 0.4262; neighbours 1 P at 1.52 Å, 1 Li at 1.89 Å, 1 Mn at 2.03 Å
O ×1 at 0.8373 0.2696 0.5721; neighbours 1 P at 1.50 Å, 1 Mn at 2.01 Å
O ×1 at 0.1800 0.2892 0.5787; neighbours 1 P at 1.55 Å, 2 Mn at 1.90–2.52 Å
O ×1 at 0.1025 0.9880 0.1793; neighbours 1 P at 1.52 Å, 1 Li at 1.94 Å, 1 Mn at 2.07 Å
O ×1 at 0.5102 0.4521 0.3977; neighbours 1 P at 1.61 Å, 2 Mn at 1.97–2.00 Å
O ×1 at 0.5470 0.7778 0.1389; neighbours 1 P at 1.51 Å, 1 Li at 1.89 Å, 1 Mn at 2.12 Å
O ×1 at 0.5389 0.1088 0.4753; neighbours 1 P at 1.54 Å, 2 Mn at 1.89–2.46 Å
O ×1 at 0.1333 0.5688 0.1941; neighbours 1 P at 1.53 Å, 1 Li at 1.94 Å, 1 Mn at 2.14 Å
O ×1 at 0.8066 0.5305 0.1615; neighbours 1 P at 1.56 Å, 1 Mn at 1.86 Å, 1 Li at 1.98 Å
O ×1 at 0.8732 0.1779 0.2578; neighbours 1 P at 1.55 Å, 1 Mn at 1.93 Å, 1 Li at 1.96 Å
O ×1 at 0.1914 0.1543 0.3371; neighbours 1 P at 1.51 Å, 1 Mn at 1.85 Å
O ×1 at 0.4632 0.4126 0.1146; neighbours 1 P at 1.56 Å, 1 Mn at 1.92 Å, 1 Li at 1.94 Å
O ×1 at 0.5754 0.1521 0.0565; neighbours 1 P at 1.50 Å, 1 Mn at 2.06 Å
Volume 147.1 Å³ per formula unit, formation energy -733 kcal/mol